Relaxed crystal structure (calculated, ±3 kJ/mol per atom)

LiMn2B2O6
Space group P1 (No. 1), 55 atoms in the conventional cell
Cell: a = 5.708 Å, b = 9.024 Å, c = 11.968 Å, α = 76.12 °, β = 88.43 °, γ = 75.67 °
Li ×1 at 0.9540 0.6697 0.2885; neighbours 4 O at 1.80–2.01 Å
Li ×1 at 0.2437 0.7253 0.9111; neighbours 4 O at 1.86–1.97 Å
Li ×1 at 0.4534 0.1441 0.1014; neighbours 4 O at 1.88–2.02 Å
Li ×1 at 0.1796 0.0764 0.4865; neighbours 4 O at 1.85–2.05 Å
Li ×1 at 0.0287 0.3314 0.7060; neighbours 4 O at 1.92–2.02 Å
Mn ×1 at 0.8217 0.5564 0.0828; neighbours 5 O at 2.06–2.17 Å
Mn ×1 at 0.7431 0.6687 0.4955; neighbours 5 O at 1.90–2.09 Å
Mn ×1 at 0.9644 0.0044 0.6981; neighbours 5 O at 1.88–2.11 Å
Mn ×1 at 0.4600 0.7496 0.7012; neighbours 5 O at 2.02–2.23 Å
Mn ×1 at 0.6518 0.1407 0.8868; neighbours 5 O at 2.08–2.21 Å
Mn ×1 at 0.3686 0.8139 0.1211; neighbours 5 O at 1.91–2.02 Å
Mn ×1 at 0.5528 0.2644 0.3156; neighbours 5 O at 1.92–2.07 Å
Mn ×1 at 0.0027 0.0096 0.2698; neighbours 5 O at 2.06–2.20 Å
Mn ×1 at 0.2504 0.4116 0.5029; neighbours 5 O at 2.02–2.25 Å
Mn ×1 at 0.1724 0.3991 0.9126; neighbours 5 O at 1.89–1.99 Å
B ×1 at 0.9784 0.6709 0.7181; neighbours 3 O at 1.35–1.39 Å
B ×1 at 0.8390 0.8963 0.0970; neighbours 3 O at 1.34–1.41 Å
B ×1 at 0.5429 0.9183 0.2993; neighbours 3 O at 1.36–1.40 Å
B ×1 at 0.7776 0.3148 0.5183; neighbours 3 O at 1.37–1.38 Å
B ×1 at 0.6429 0.4775 0.8977; neighbours 3 O at 1.35–1.40 Å
B ×1 at 0.3474 0.4826 0.1087; neighbours 3 O at 1.37–1.39 Å
B ×1 at 0.2216 0.7495 0.4723; neighbours 3 O at 1.33–1.41 Å
B ×1 at 0.4314 0.0928 0.6829; neighbours 3 O at 1.33–1.41 Å
B ×1 at 0.1671 0.0658 0.9130; neighbours 3 O at 1.35–1.40 Å
B ×1 at 0.0339 0.3375 0.2962; neighbours 3 O at 1.33–1.41 Å
O ×1 at 0.9877 0.4895 0.2435; neighbours 1 B at 1.33 Å, 1 Li at 1.80 Å, 1 Mn at 2.06 Å
O ×1 at 0.8037 0.7372 0.6307; neighbours 1 B at 1.38 Å, 2 Mn at 1.93–2.10 Å
O ×1 at 0.0016 0.1322 0.8199; neighbours 1 B at 1.40 Å, 1 Li at 2.02 Å, 2 Mn at 2.11 Å
O ×1 at 0.6429 0.0239 0.3314; neighbours 1 B at 1.36 Å, 2 Mn at 2.07–2.15 Å
O ×1 at 0.8708 0.4238 0.5521; neighbours 1 B at 1.37 Å, 1 Li at 1.97 Å, 2 Mn at 2.09–2.21 Å
O ×1 at 0.6993 0.7971 0.0811; neighbours 1 B at 1.38 Å, 2 Mn at 1.91–2.11 Å
O ×1 at 0.8873 0.2422 0.2792; neighbours 1 B at 1.39 Å, 2 Mn at 1.92–2.07 Å
O ×1 at 0.8559 0.4048 0.9641; neighbours 1 B at 1.40 Å, 2 Mn at 1.89–2.17 Å
O ×1 at 0.6302 0.7575 0.3402; neighbours 1 B at 1.38 Å, 1 Mn at 1.90 Å, 1 Li at 1.97 Å
O ×1 at 0.8724 0.1565 0.5588; neighbours 1 B at 1.37 Å, 1 Mn at 1.88 Å, 1 Li at 1.98 Å
O ×1 at 0.5677 0.6356 0.8656; neighbours 1 B at 1.35 Å, 1 Li at 1.95 Å, 1 Mn at 2.02 Å
O ×1 at 0.7728 0.0530 0.0577; neighbours 1 B at 1.34 Å, 1 Li at 1.92 Å, 1 Mn at 2.08 Å
O ×1 at 0.3716 0.9706 0.2077; neighbours 1 B at 1.40 Å, 1 Li at 1.91 Å, 2 Mn at 1.95–2.19 Å
O ×1 at 0.5940 0.3665 0.4344; neighbours 1 B at 1.38 Å, 2 Mn at 1.92–2.09 Å
O ×1 at 0.4583 0.5856 0.1402; neighbours 1 B at 1.37 Å, 2 Mn at 1.95–2.14 Å
O ×1 at 0.5055 0.3793 0.8777; neighbours 1 B at 1.38 Å, 2 Mn at 1.91–2.08 Å
O ×1 at 0.4224 0.6698 0.5471; neighbours 1 B at 1.40 Å, 2 Mn at 1.91–2.17 Å
O ×1 at 0.6436 0.0191 0.7502; neighbours 1 B at 1.40 Å, 2 Mn at 1.90–2.18 Å
O ×1 at 0.2269 0.9085 0.9596; neighbours 1 B at 1.35 Å, 1 Li at 1.86 Å, 1 Mn at 2.02 Å
O ×1 at 0.4198 0.3247 0.1580; neighbours 1 B at 1.37 Å, 1 Li at 1.88 Å, 1 Mn at 1.95 Å
O ×1 at 0.1696 0.9046 0.4292; neighbours 1 B at 1.33 Å, 1 Li at 1.85 Å, 1 Mn at 2.06 Å
O ×1 at 0.3485 0.2493 0.6535; neighbours 1 B at 1.33 Å, 1 Li at 1.94 Å, 1 Mn at 2.02 Å
O ×1 at 0.1816 0.5400 0.0162; neighbours 1 B at 1.39 Å, 1 Li at 1.94 Å, 2 Mn at 1.99–2.17 Å
O ×1 at 0.0804 0.7741 0.7586; neighbours 1 B at 1.39 Å, 1 Li at 1.97 Å, 2 Mn at 1.98–2.23 Å
O ×1 at 0.2817 0.1645 0.9512; neighbours 1 B at 1.39 Å, 2 Mn at 1.99–2.21 Å, 1 Li at 2.02 Å
O ×1 at 0.0784 0.6535 0.4478; neighbours 1 B at 1.41 Å, 2 Mn at 1.96–2.11 Å, 1 Li at 2.01 Å
O ×1 at 0.3014 0.9915 0.6553; neighbours 1 B at 1.41 Å, 2 Mn at 1.96–2.09 Å, 1 Li at 2.05 Å
O ×1 at 0.0432 0.8266 0.1729; neighbours 1 B at 1.41 Å, 1 Li at 1.89 Å, 2 Mn at 1.93–2.20 Å
O ×1 at 0.2321 0.2672 0.3754; neighbours 1 B at 1.41 Å, 2 Mn at 1.94–2.25 Å, 1 Li at 1.99 Å
O ×1 at 0.0514 0.5127 0.7580; neighbours 1 B at 1.35 Å, 1 Li at 1.92 Å, 1 Mn at 1.94 Å
Volume 115.9 Å³ per formula unit, formation energy -2527 kJ/mol

* * *

Li9Mn4B8O24 polymorphs (±30 kJ/mol)

a) P1, 414.7 Å³ per formula unit, energy above the lowest 35.0 kJ/mol; a = 5.145 Å, b = 8.485 Å, c = 9.523 Å, α = 89.0 °, β = 86.2 °, γ = 89.8 °
   Li: 3 to 5 O at 1.86–2.48 Å
   Mn: 6 O at 1.83–2.32 Å
   B: 3 O at 1.33–1.40 Å
   O: 1 B at 1.33–1.40 Å, 1 Mn at 1.83–2.32 Å, 1 to 3 Li at 1.86–2.48 Å
b) P1, 413.0 Å³ per formula unit, energy above the lowest 0.0 kJ/mol; a = 5.112 Å, b = 8.616 Å, c = 9.402 Å, α = 88.9 °, β = 85.9 °, γ = 89.4 °
   Li: 4 to 5 O at 1.84–2.34 Å
   Mn: 6 O at 1.84–2.45 Å
   B: 3 O at 1.33–1.41 Å
   O: 1 B at 1.33–1.41 Å, 1 Mn at 1.84–2.45 Å, 0 to 4 Li at 1.84–2.34 Å